# Crystal structures (computed, machine-learned potential, ±1.2 kcal/mol per atom)

### CeH7B5NO15
Space group P2_1/c (No. 14), 116 atoms in the conventional cell
Cell: a = 6.417 Å, b = 15.453 Å, c = 12.455 Å, β = 120.59 °
Ce ×4 at 0.7152 0.2973 0.8635
B ×4 at 0.3305 0.0376 0.5898
B ×4 at 0.1642 0.1631 0.6406
B ×4 at 0.4025 0.1846 0.5400
B ×4 at 0.8414 0.2083 0.6831
B ×4 at 0.2625 0.2164 0.8533
H ×4 at 0.4399 0.9371 0.5380
H ×4 at 0.4291 0.0915 0.9356
H ×4 at 0.1576 0.0983 0.9105
H ×4 at 0.2621 0.3233 0.6191
H ×4 at 0.3538 0.4186 0.6519
H ×4 at 0.8779 0.4741 0.8045
H ×4 at 0.0280 0.4066 0.7765
N ×4 at 0.7803 0.0727 0.9154
O ×4 at 0.3584 0.9493 0.5860
O ×4 at 0.2034 0.0685 0.6412
O ×4 at 0.4327 0.0897 0.5411
O ×4 at 0.1838 0.2051 0.5411
O ×4 at 0.3298 0.1993 0.7633
O ×4 at 0.6110 0.2205 0.6562
O ×4 at 0.9068 0.1774 0.6029
O ×4 at 0.0074 0.2317 0.8032
O ×4 at 0.4131 0.2826 0.9338
O ×4 at 0.3078 0.1309 0.9352
O ×4 at 0.8181 0.1467 0.9624
O ×4 at 0.9004 0.0446 0.8698
O ×4 at 0.6220 0.0257 0.9156
O ×4 at 0.8882 0.4133 0.7854
O ×4 at 0.3420 0.3643 0.6874
Volume 265.8 Å³ per formula unit, formation energy -1333 kcal/mol

---

### CeIr4B4
Space group P4_2/n (No. 86), 18 atoms in the conventional cell, origin choice 2
Cell: a = 7.654 Å, c = 3.940 Å
Ce ×2 at 0.2500 0.2500 0.2500
B ×8 at 0.9081 0.0287 0.3566
Ir ×8 at 0.4087 0.6411 0.1423
Volume 115.4 Å³ per formula unit, formation energy -112 kcal/mol
Same arrangement of atoms: SmIr4B4, ThIr4B4, GdIr4B4


# Crystal structures (±0.05 eV/atom)

### CeIr3BSi
Space group P-6m2 (No. 187), 6 atoms in the conventional cell
Cell: a = 5.514 Å, c = 3.442 Å
Ce ×1 at 0.0000 0.0000 0.0000; neighbours 3 B at 3.18 Å, 3 Si at 3.18 Å, 12 Ir at 3.25 Å, 2 Ce at 3.44 Å
Si ×1 at 0.6667 0.3333 0.0000; neighbours 6 Ir at 2.39 Å, 3 Ce at 3.18 Å
B ×1 at 0.3333 0.6667 0.0000; neighbours 6 Ir at 2.30 Å, 3 Ce at 3.18 Å
Ir ×3 at 0.4937 0.9874 0.5000; neighbours 2 B at 2.30 Å, 2 Si at 2.39 Å, 6 Ir at 2.65–3.44 Å, 4 Ce at 3.25 Å
Volume 90.6 Å³ per formula unit, formation energy -0.727 eV/atom

---

### LaCe3B24
Space group P4/mmm (No. 123), 28 atoms in the conventional cell
Cell: a = 4.125 Å, c = 16.502 Å
La ×1 at 0.0000 0.0000 0.0000; neighbours 24 B at 3.03 Å, 4 La at 4.13 Å, 2 Ce at 4.14 Å
Ce ×2 at 0.0000 0.0000 0.2506; neighbours 24 B at 3.03 Å, 5 Ce at 4.12 Å, 1 La at 4.14 Å
Ce ×1 at 0.0000 0.0000 0.5000; neighbours 24 B at 3.03 Å, 6 Ce at 4.12 Å
B ×2 at 0.5000 0.5000 0.2004; neighbours 5 B at 1.64–1.75 Å, 4 Ce at 3.03 Å
B ×2 at 0.5000 0.5000 0.4502; neighbours 5 B at 1.64–1.75 Å, 4 Ce at 3.03 Å
B ×2 at 0.5000 0.5000 0.6999; neighbours 5 B at 1.64–1.75 Å, 4 Ce at 3.03 Å
B ×2 at 0.5000 0.5000 0.9499; neighbours 5 B at 1.65–1.76 Å, 4 La at 3.03 Å
B ×8 at 0.5000 0.1995 0.1254; neighbours 5 B at 1.65–1.76 Å, 2 Ce at 3.03 Å, 2 La at 3.04 Å
B ×8 at 0.5000 0.1994 0.3752; neighbours 5 B at 1.65–1.75 Å, 4 Ce at 3.03 Å
Volume 280.8 Å³ per formula unit, formation energy -0.558 eV/atom
Same arrangement of atoms: Ba3SmB24

---

### LaCe3B24
Space group Pmmm (No. 47), 28 atoms in the conventional cell
Cell: a = 4.125 Å, b = 5.834 Å, c = 11.670 Å
La ×1 at 0.5000 0.0000 0.5000; neighbours 24 B at 3.03 Å, 2 La at 4.13 Å, 4 Ce at 4.13 Å
Ce ×2 at 0.5000 0.5000 0.7507; neighbours 24 B at 3.02–3.04 Å, 4 Ce at 4.12 Å, 2 La at 4.13 Å
Ce ×1 at 0.5000 0.0000 0.0000; neighbours 24 B at 3.03 Å, 6 Ce at 4.12 Å
B ×2 at 0.6994 0.5000 0.0000; neighbours 5 B at 1.65–1.75 Å, 4 Ce at 3.02 Å
B ×4 at 0.6995 0.0000 0.2496; neighbours 5 B at 1.65–1.75 Å, 3 Ce at 3.03 Å, 1 La at 3.04 Å
B ×2 at 0.6996 0.5000 0.5000; neighbours 5 B at 1.65–1.75 Å, 2 La at 3.03 Å, 2 Ce at 3.04 Å
B ×4 at 0.0000 0.6503 0.0751; neighbours 5 B at 1.64–1.75 Å, 4 Ce at 3.03 Å
B ×4 at 0.0000 0.1504 0.3248; neighbours 5 B at 1.65–1.75 Å, 2 Ce at 3.03 Å, 2 La at 3.03 Å
B ×4 at 0.0000 0.6501 0.5752; neighbours 5 B at 1.65–1.76 Å, 2 La at 3.03 Å, 2 Ce at 3.04 Å
B ×4 at 0.0000 0.1503 0.8254; neighbours 5 B at 1.64–1.75 Å, 4 Ce at 3.03 Å
Volume 280.8 Å³ per formula unit, formation energy -0.558 eV/atom

---

### LaCeB12
Space group P4/mmm (No. 123), 14 atoms in the conventional cell
Cell: a = 4.129 Å, c = 8.260 Å
La ×1 at 0.0000 0.0000 0.5000; neighbours 24 B at 3.03 Å, 4 La at 4.13 Å, 2 Ce at 4.13 Å
Ce ×1 at 0.0000 0.0000 0.0000; neighbours 24 B at 3.03 Å, 4 Ce at 4.13 Å, 2 La at 4.13 Å
B ×8 at 0.1996 0.5000 0.2495; neighbours 5 B at 1.65–1.76 Å, 2 Ce at 3.03 Å, 2 La at 3.04 Å
B ×2 at 0.5000 0.5000 0.4000; neighbours 5 B at 1.65–1.76 Å, 4 La at 3.03 Å
B ×2 at 0.5000 0.5000 0.9005; neighbours 5 B at 1.64–1.75 Å, 4 Ce at 3.03 Å
Volume 140.8 Å³ per formula unit, formation energy -0.562 eV/atom
Same arrangement of atoms: CeThB12, LaSmB12, BaLaB12, LaEuB12

---

### LaCeRh6B4
Space group Pmmm (No. 47), 12 atoms in the conventional cell
Cell: a = 3.120 Å, b = 5.447 Å, c = 9.434 Å
La ×1 at 0.0000 0.0000 0.5000; neighbours 2 La at 3.12 Å, 12 Rh at 3.14–3.16 Å, 6 B at 3.15 Å
Ce ×1 at 0.0000 0.5000 0.0000; neighbours 12 Rh at 3.12–3.14 Å, 2 Ce at 3.12 Å, 6 B at 3.14 Å
B ×2 at 0.0000 0.5000 0.3327; neighbours 6 Rh at 2.22 Å, 1 Ce at 3.14 Å, 2 La at 3.15 Å
B ×2 at 0.0000 0.0000 0.8340; neighbours 6 Rh at 2.21 Å, 2 Ce at 3.14 Å, 1 La at 3.15 Å
Rh ×1 at 0.5000 0.0000 0.0000; neighbours 4 B at 2.21 Å, 6 Rh at 2.71–3.12 Å, 4 Ce at 3.14 Å
Rh ×1 at 0.5000 0.5000 0.5000; neighbours 4 B at 2.22 Å, 6 Rh at 2.74–3.12 Å, 4 La at 3.14 Å
Rh ×4 at 0.5000 0.7485 0.2479; neighbours 4 B at 2.21 Å, 6 Rh at 2.71–3.12 Å, 2 Ce at 3.12 Å, 2 La at 3.16 Å
Volume 160.3 Å³ per formula unit, formation energy -0.689 eV/atom

---

### Li3Ce2B3O9
Space group P2_1/c (No. 14), 68 atoms in the conventional cell
Cell: a = 5.777 Å, b = 14.132 Å, c = 9.352 Å, β = 113.04 °
Li ×4 at 0.0754 0.6661 0.0044; neighbours 4 O at 1.94–2.13 Å
Li ×4 at 0.0821 0.2149 0.2906; neighbours 4 O at 1.91–2.09 Å
Li ×4 at 0.4464 0.1114 0.2914; neighbours 5 O at 1.98–2.33 Å
Ce ×4 at 0.5583 0.3358 0.1906; neighbours 9 O at 2.43–2.75 Å
Ce ×4 at 0.1543 0.4977 0.3404; neighbours 9 O at 2.43–2.86 Å
B ×4 at 0.2360 0.0142 0.4864; neighbours 3 O at 1.37 Å
B ×4 at 0.1161 0.1640 0.0286; neighbours 3 O at 1.37 Å
B ×4 at 0.6138 0.1772 0.0169; neighbours 3 O at 1.37 Å
O ×4 at 0.1882 0.1019 0.4185; neighbours 1 B at 1.37 Å, 3 Li at 1.94–2.25 Å, 2 Ce at 2.75–2.86 Å
O ×4 at 0.5482 0.4052 0.4311; neighbours 1 B at 1.38 Å, 3 Ce at 2.47–2.55 Å
O ×4 at 0.1772 0.2427 0.1216; neighbours 1 B at 1.37 Å, 2 Li at 1.91–1.96 Å, 1 Ce at 2.43 Å
O ×4 at 0.8307 0.4341 0.1049; neighbours 1 B at 1.38 Å, 1 Li at 1.94 Å, 2 Ce at 2.44–2.46 Å
O ×4 at 0.1659 0.0749 0.0934; neighbours 1 B at 1.38 Å, 1 Li at 1.99 Å, 2 Ce at 2.43–2.56 Å
O ×4 at 0.7108 0.1699 0.1768; neighbours 1 B at 1.38 Å, 2 Li at 2.09–2.33 Å, 2 Ce at 2.53–2.58 Å
O ×4 at 0.3516 0.4941 0.1454; neighbours 1 B at 1.38 Å, 1 Li at 1.98 Å, 2 Ce at 2.49 Å
O ×4 at 0.5912 0.2372 0.4442; neighbours 1 B at 1.37 Å, 2 Li at 2.06–2.23 Å, 2 Ce at 2.60–2.69 Å
O ×4 at 0.0086 0.3304 0.3692; neighbours 1 B at 1.37 Å, 1 Li at 1.91 Å, 2 Ce at 2.48–2.56 Å
Volume 175.6 Å³ per formula unit, formation energy -3.051 eV/atom

---

### Mg6CeB
Space group Amm2 (No. 38), 16 atoms in the conventional cell
Cell: a = 4.604 Å, b = 5.726 Å, c = 13.460 Å
Ce ×2 at 0.0000 0.0000 0.1971; neighbours 2 B at 3.12 Å, 14 Mg at 3.16–3.87 Å, 2 Ce at 4.60 Å
Mg ×4 at 0.0000 0.2520 0.4459; neighbours 1 B at 2.58 Å, 8 Mg at 2.84–3.45 Å, 2 Ce at 3.65–3.67 Å
Mg ×4 at 0.5000 0.7390 0.0807; neighbours 2 B at 2.70 Å, 6 Mg at 2.74–3.29 Å, 2 Ce at 3.16 Å
Mg ×2 at 0.5000 0.0000 0.3588; neighbours 8 Mg at 2.96–3.29 Å, 2 Ce at 3.17 Å
Mg ×2 at 0.5000 0.5000 0.2868; neighbours 8 Mg at 3.02–3.45 Å, 4 Ce at 3.87 Å
B ×2 at 0.0000 0.5000 0.1049; neighbours 6 Mg at 2.58–2.70 Å, 2 Ce at 3.12 Å
Volume 177.4 Å³ per formula unit, formation energy 0.214 eV/atom

---

### Mg6CeBO8
Space group P1 (No. 1), 16 atoms in the conventional cell
Cell: a = 4.108 Å, b = 4.208 Å, c = 10.029 Å, α = 85.34 °, β = 88.95 °, γ = 89.19 °
Ce ×1 at 0.9589 0.0698 0.9948; neighbours 6 O at 2.28–2.81 Å, 1 B at 2.69 Å
Mg ×1 at 0.0028 0.0046 0.4958; neighbours 6 O at 2.05–2.31 Å
Mg ×1 at 0.5057 0.5022 0.4975; neighbours 6 O at 2.03–2.11 Å
Mg ×1 at 0.0168 0.5418 0.2782; neighbours 6 O at 2.05–2.19 Å
Mg ×1 at 0.9975 0.4709 0.6965; neighbours 5 O at 1.99–2.14 Å
Mg ×1 at 0.5089 0.0453 0.2936; neighbours 5 O at 2.06–2.11 Å
Mg ×1 at 0.4939 0.9496 0.7230; neighbours 6 O at 2.05–2.22 Å
B ×1 at 0.4043 0.5283 0.0114; neighbours 2 O at 1.39–1.42 Å, 1 Ce at 2.69 Å
O ×1 at 0.0086 0.0414 0.2748; neighbours 5 Mg at 2.06–2.21 Å, 1 Ce at 2.81 Å
O ×1 at 0.9943 0.9691 0.7269; neighbours 5 Mg at 2.05–2.31 Å, 1 Ce at 2.76 Å
O ×1 at 0.5179 0.5454 0.2942; neighbours 5 Mg at 2.03–2.11 Å
O ×1 at 0.4971 0.4563 0.7046; neighbours 5 Mg at 2.06–2.13 Å
O ×1 at 0.0942 0.5623 0.0742; neighbours 1 B at 1.42 Å, 1 Mg at 2.06 Å, 2 Ce at 2.28–2.36 Å
O ×1 at 0.0058 0.5042 0.4970; neighbours 6 Mg at 1.99–2.19 Å
O ×1 at 0.4905 0.8072 0.9370; neighbours 1 B at 1.39 Å, 1 Mg at 2.18 Å, 2 Ce at 2.34–2.51 Å
O ×1 at 0.5028 0.0015 0.5005; neighbours 6 Mg at 2.05–2.22 Å
Volume 172.8 Å³ per formula unit, formation energy -2.829 eV/atom